Crystal structures (computed, from a machine-learned potential, ±3 kJ/mol per atom)

CoBiO3
Space group Pm (No. 6), 5 atoms in the conventional cell
Cell: a = 3.808 Å, b = 3.743 Å, c = 3.900 Å, β = 90.64 °
Co ×1 at 0.5071 0.5000 0.6291
Bi ×1 at 0.0616 0.0000 0.0631
O ×1 at 0.4861 0.0000 0.6876
O ×1 at 0.4483 0.5000 0.1539
O ×1 at 0.9968 0.5000 0.6947
Volume 55.6 Å³ per formula unit, formation energy −533 kJ/mol

CoBi2O6
Space group P4_2/mnm (No. 136), 18 atoms in the conventional cell
Cell: a = 4.781 Å, c = 9.626 Å
Co ×2 at 0.0000 0.0000 0.0000
Bi ×4 at 0.0000 0.0000 0.3337
O ×4 at 0.2120 0.7880 0.5000
O ×8 at 0.1837 0.8163 0.1533
Volume 110.0 Å³ per formula unit, formation energy −805 kJ/mol
Same arrangement of atoms: ZnSb2O6, CoFe2O6, Na2NbF6, Li2RuF6

Co5Bi8O20
Space group P1 (No. 1), 33 atoms in the conventional cell
Cell: a = 8.014 Å, b = 8.264 Å, c = 9.195 Å, α = 101.90 °, β = 111.29 °, γ = 109.84 °
Co ×1 at 0.9039 0.3317 0.8497
Co ×1 at 0.0491 0.9581 0.2002
Co ×1 at 0.0775 0.7506 0.8109
Co ×1 at 0.6602 0.0999 0.0551
Co ×1 at 0.3163 0.7257 0.3245
Bi ×1 at 0.2479 0.2077 0.0367
Bi ×1 at 0.6258 0.4556 0.4561
Bi ×1 at 0.8002 0.5424 0.1215
Bi ×1 at 0.4272 0.1595 0.6867
Bi ×1 at 0.7355 0.9854 0.3687
Bi ×1 at 0.4048 0.6071 0.9607
Bi ×1 at 0.1714 0.4085 0.4908
Bi ×1 at 0.7079 0.8841 0.7302
O ×1 at 0.2137 0.1874 0.3717
O ×1 at 0.7032 0.3725 0.7182
O ×1 at 0.7863 0.9152 0.1235
O ×1 at 0.3737 0.4134 0.7158
O ×1 at 0.6681 0.5653 0.2727
O ×1 at 0.0978 0.5278 0.8334
O ×1 at 0.4511 0.2079 0.9450
O ×1 at 0.6895 0.1907 0.2876
O ×1 at 0.5713 0.9519 0.5229
O ×1 at 0.0854 0.7779 0.2882
O ×1 at 0.0674 0.4446 0.0973
O ×1 at 0.2734 0.8052 0.7251
O ×1 at 0.9967 0.1414 0.8057
O ×1 at 0.1002 0.9293 0.0086
O ×1 at 0.9530 0.3716 0.1861
O ×1 at 0.4508 0.8356 0.8756
O ×1 at 0.4060 0.5765 0.4560
O ×1 at 0.4396 0.7980 0.1877
O ×1 at 0.7014 0.1478 0.8625
O ×1 at 0.8436 0.7236 0.6245
Volume 494.6 Å³ per formula unit, formation energy −3077 kJ/mol

CoBiPO5
Space group P2_1/c (No. 14), 32 atoms in the conventional cell
Cell: a = 5.204 Å, b = 11.235 Å, c = 7.495 Å, β = 113.43 °
Co ×4 at 0.5583 0.5840 0.6864
Bi ×4 at 0.9249 0.5988 0.3099
P ×4 at 0.1928 0.8485 0.4784
O ×4 at 0.8737 0.6721 0.8919
O ×4 at 0.7625 0.9770 0.0163
O ×4 at 0.2776 0.9180 0.6696
O ×4 at 0.7163 0.0809 0.6630
O ×4 at 0.3229 0.7766 0.0117
Volume 100.5 Å³ per formula unit, formation energy −1477 kJ/mol

CoBi6S2O16
Space group C2 (No. 5), 50 atoms in the conventional cell
Cell: a = 15.228 Å, b = 5.512 Å, c = 11.173 Å, β = 131.32 °
Co ×2 at 0.0000 0.8760 0.0000
Bi ×4 at 0.1546 0.3679 0.6452
Bi ×4 at 0.0204 0.8614 0.6938
Bi ×4 at 0.8397 0.4421 0.0066
S ×4 at 0.3539 0.8375 0.7158
O ×2 at 0.0000 0.6216 0.5000
O ×2 at 0.0000 0.1405 0.5000
O ×4 at 0.3862 0.6105 0.8088
O ×4 at 0.3745 0.0451 0.8171
O ×4 at 0.2310 0.8264 0.5723
O ×4 at 0.9315 0.3664 0.6804
O ×4 at 0.0956 0.7988 0.9488
O ×4 at 0.1623 0.5910 0.8124
O ×4 at 0.1727 0.0945 0.8133
Volume 352.2 Å³ per formula unit, formation energy −3415 kJ/mol

CoBi2SO7
Space group Pbcm (No. 57), 44 atoms in the conventional cell
Cell: a = 7.085 Å, b = 15.700 Å, c = 5.340 Å
Co ×4 at 0.9418 0.6744 0.7500
Bi ×4 at 0.8300 0.5180 0.2500
Bi ×4 at 0.2295 0.6594 0.2500
S ×4 at 0.5886 0.6126 0.7500
O ×8 at 0.3157 0.1504 0.5288
O ×4 at 0.6137 0.3652 0.2500
O ×4 at 0.9195 0.2500 0.0000
O ×8 at 0.0447 0.5816 0.4949
O ×4 at 0.6138 0.5195 0.7500
Volume 148.5 Å³ per formula unit, formation energy −1519 kJ/mol

Polymorphs of ZnCrBiO5 (±1.2 kcal/mol)

A) Pbca, 102.4 Å³ per formula unit, relative energy 5.3 kcal/mol; a = 5.338 Å, b = 15.030 Å, c = 10.209 Å
   Zn (0.068, 0.568, 0.369): 6 O at 2.02–2.30 Å
   Cr (0.449, 0.409, 0.392): 4 O at 1.63–1.78 Å
   Bi (0.522, 0.770, 0.859): 5 O at 2.14–2.39 Å
   O (0.377, 0.300, 0.334): 1 Cr at 1.78 Å, 2 Bi at 2.29–2.39 Å
   O (0.805, 0.945, 0.028): 1 Cr at 1.68 Å, 2 Zn at 2.16–2.23 Å
   O (0.820, 0.854, 0.773): 2 Zn at 2.02–2.30 Å, 2 Bi at 2.14–2.22 Å
   O (0.091, 0.469, 0.218): 1 Cr at 1.63 Å, 1 Zn at 2.13 Å
   O (0.671, 0.125, 0.012): 1 Cr at 1.77 Å, 1 Zn at 2.04 Å, 1 Bi at 2.30 Å
B) P2_1/c, 109.9 Å³ per formula unit, relative energy 0.0 kcal/mol; a = 5.269 Å, b = 11.545 Å, c = 7.921 Å, β = 114.2 °
   Zn (0.436, 0.917, 0.827): 6 O at 1.99–2.19 Å
   Cr (0.800, 0.647, 0.022): 4 O at 1.65–1.77 Å
   Bi (0.931, 0.107, 0.832): 6 O at 2.18–2.62 Å
   O (0.257, 0.077, 0.676): 1 Cr at 1.68 Å, 1 Zn at 2.19 Å, 1 Bi at 2.51 Å
   O (0.683, 0.918, 0.662): 1 Cr at 1.65 Å, 1 Zn at 2.19 Å, 1 Bi at 2.62 Å
   O (0.850, 0.181, 0.363): 1 Cr at 1.73 Å, 1 Zn at 1.99 Å, 1 Bi at 2.51 Å
   O (0.232, 0.528, 0.483): 2 Zn at 2.04–2.19 Å, 2 Bi at 2.18 Å
   O (0.298, 0.294, 0.514): 1 Cr at 1.77 Å, 1 Zn at 2.03 Å, 1 Bi at 2.20 Å